Relaxed crystal structures (calculated, from a machine-learned potential, ±5 kJ/mol per atom)

### LiSbP5O15
Space group P2_1/c (No. 14), 88 atoms in the conventional cell
Cell: a = 9.176 Å, b = 13.688 Å, c = 10.507 Å, β = 113.27 °
Li ×4; neighbours 4 O at 1.96–2.15 Å
Sb ×4; neighbours 6 O at 1.99–2.29 Å
P ×4; neighbours 4 O at 1.47–1.65 Å
P ×4; neighbours 4 O at 1.46–1.64 Å
P ×4; neighbours 4 O at 1.45–1.63 Å
P ×4; neighbours 4 O at 1.48–1.58 Å
P ×4; neighbours 4 O at 1.51–1.56 Å
O ×4; neighbours 1 P at 1.47 Å, 1 Li at 2.07 Å
O ×4; neighbours 2 P at 1.56–1.65 Å
O ×4; neighbours 2 P at 1.54–1.64 Å
O ×4; neighbours 1 P at 1.53 Å, 1 Sb at 1.99 Å
O ×4; neighbours 1 P at 1.53 Å, 1 Sb at 2.09 Å
O ×4; neighbours 1 P at 1.51 Å, 1 Sb at 2.04 Å
O ×4; neighbours 1 P at 1.48 Å, 1 Sb at 2.29 Å
O ×4; neighbours 1 P at 1.52 Å, 1 Sb at 2.05 Å
O ×4; neighbours 1 P at 1.51 Å, 1 Sb at 2.16 Å
O ×4; neighbours 2 P at 1.55–1.64 Å
O ×4; neighbours 2 P at 1.55–1.63 Å
O ×4; neighbours 1 P at 1.47 Å, 1 Li at 1.96 Å
O ×4; neighbours 2 P at 1.56 Å
O ×4; neighbours 1 P at 1.46 Å, 1 Li at 1.99 Å
O ×4; neighbours 1 P at 1.45 Å, 1 Li at 2.15 Å
Volume 303.1 Å³ per formula unit, formation energy -4651 kJ/mol

---

### Ti2WSi6
Space group C222 (No. 21), 18 atoms in the conventional cell
Cell: a = 4.683 Å, b = 8.125 Å, c = 6.476 Å
Ti ×4; neighbours 10 Si at 2.55–2.77 Å, 2 W at 3.19 Å, 2 Ti at 3.19 Å
Si ×4; neighbours 2 Si at 2.52 Å, 2 Ti at 2.55 Å, 3 W at 2.70–2.72 Å
Si ×8; neighbours 3 Si at 2.52–2.57 Å, 4 Ti at 2.56–2.77 Å, 1 W at 2.57 Å
W ×2; neighbours 10 Si at 2.57–2.72 Å, 4 Ti at 3.19 Å
Volume 123.2 Å³ per formula unit, formation energy -390 kJ/mol

---

### SrEuNbVO6
Space group F-43m (No. 216), 40 atoms in the conventional cell
Cell: a = 7.888 Å
Sr ×4; neighbours 12 O at 2.79 Å
Eu ×4; neighbours 12 O at 2.79 Å
Nb ×4; neighbours 6 O at 1.97 Å
V ×4; neighbours 6 O at 1.97 Å
O ×24; neighbours 1 Nb at 1.97 Å, 1 V at 1.97 Å, 2 Eu at 2.79 Å, 2 Sr at 2.79 Å
Volume 122.7 Å³ per formula unit, formation energy -3030 kJ/mol